Relaxed crystal structures (computed, machine-learned potential, ±3 kJ/mol per atom)

### VTe4O12
Space group P1 (No. 1), 17 atoms in the conventional cell
Cell: a = 4.976 Å, b = 5.749 Å, c = 7.973 Å, α = 78.19 °, β = 89.34 °, γ = 88.26 °
V ×1 at 0.9889 0.6427 0.2936; neighbours 6 O at 1.82–2.20 Å
Te ×1 at 0.0219 0.9526 0.9592; neighbours 6 O at 1.86–1.99 Å
Te ×1 at 0.4874 0.4862 0.5109; neighbours 6 O at 1.88–1.95 Å
Te ×1 at 0.0479 0.0392 0.5181; neighbours 4 O at 1.88–2.21 Å
Te ×1 at 0.4861 0.4121 0.9605; neighbours 4 O at 1.91–2.24 Å
O ×1 at 0.6824 0.7579 0.4024; neighbours 1 Te at 1.91 Å, 1 V at 1.91 Å
O ×1 at 0.8667 0.9834 0.7294; neighbours 2 Te at 1.88–1.97 Å
O ×1 at 0.6926 0.1045 0.0090; neighbours 2 Te at 1.91–1.99 Å
O ×1 at 0.8024 0.3362 0.4335; neighbours 2 Te at 1.92–2.07 Å, 1 V at 2.12 Å
O ×1 at 0.1680 0.2688 0.9020; neighbours 2 Te at 1.91–1.94 Å
O ×1 at 0.6303 0.4896 0.7316; neighbours 2 Te at 1.91 Å
O ×1 at 0.2984 0.4538 0.3037; neighbours 1 V at 1.85 Å, 1 Te at 1.95 Å
O ×1 at 0.8696 0.6451 0.0764; neighbours 1 V at 1.83 Å, 1 Te at 1.99 Å
O ×1 at 0.1714 0.6609 0.5404; neighbours 2 Te at 1.88–2.21 Å, 1 V at 2.20 Å
O ×1 at 0.3082 0.7815 0.8870; neighbours 2 Te at 1.86–2.24 Å
O ×1 at 0.1281 0.9290 0.1960; neighbours 1 V at 1.82 Å, 1 Te at 1.94 Å
O ×1 at 0.3497 0.1753 0.6056; neighbours 2 Te at 1.92–1.93 Å
Volume 223.1 Å³ per formula unit, formation energy -1994 kJ/mol

### VTeO3
Space group Pm-3m (No. 221), 5 atoms in the conventional cell
Cell: a = 3.863 Å
V ×1 at 0.5000 0.5000 0.5000; neighbours 6 O at 1.93 Å, 8 Te at 3.35 Å
Te ×1 at 0.0000 0.0000 0.0000; neighbours 8 V at 3.35 Å
O ×3 at 0.5000 0.5000 0.0000; neighbours 2 V at 1.93 Å
Volume 57.6 Å³ per formula unit, formation energy -606 kJ/mol

### VTeO4
Space group P2_1/c (No. 14), 24 atoms in the conventional cell
Cell: a = 5.076 Å, b = 4.914 Å, c = 12.634 Å, β = 105.82 °
V ×4 at 0.3774 0.2243 0.4333; neighbours 6 O at 1.68–2.05 Å, 1 V at 2.85 Å
Te ×4 at 0.1809 0.1945 0.1671; neighbours 3 O at 1.88–1.91 Å
O ×4 at 0.0521 0.3869 0.3395; neighbours 1 Te at 1.91 Å, 1 V at 1.92 Å
O ×4 at 0.4304 0.0750 0.2984; neighbours 1 Te at 1.88 Å, 1 V at 1.94 Å
O ×4 at 0.3733 0.4501 0.5692; neighbours 1 Te at 1.91 Å, 2 V at 2.05 Å
O ×4 at 0.2575 0.5491 0.9850; neighbours 2 V at 1.68–2.05 Å
Volume 75.8 Å³ per formula unit, formation energy -1071 kJ/mol